Crystal structure (calculated, ±0.05 eV/atom)

### MgTm2Os
Space group Fm-3m (No. 225), 16 atoms in the conventional cell
Cell: a = 6.930 Å
Tm ×8 at 0.7500 0.2500 0.7500; neighbours 4 Mg at 3.00 Å, 4 Os at 3.00 Å, 6 Tm at 3.47 Å
Mg ×4 at 0.5000 0.0000 0.0000; neighbours 8 Tm at 3.00 Å, 6 Os at 3.47 Å
Os ×4 at 0.5000 0.0000 0.5000; neighbours 8 Tm at 3.00 Å, 6 Mg at 3.47 Å
Volume 83.2 Å³ per formula unit, formation energy -0.168 eV/atom
Same arrangement of atoms: Ti2CoRh, LiRh2As, MgScPt2, Dy2RhCu